# Crystal structures (computed, ±5 kJ/mol per atom)

### ScOsAl2
Space group C2/m (No. 12), 8 atoms in the conventional cell
Cell: a = 8.797 Å, b = 3.152 Å, c = 4.888 Å, β = 103.56 °
Sc ×2; neighbours 8 Al at 2.77–3.56 Å, 4 Os at 2.91 Å, 2 Sc at 3.15 Å
Al ×4; neighbours 3 Os at 2.59–2.76 Å, 2 Al at 2.60 Å, 4 Sc at 2.77–3.56 Å
Os ×2; neighbours 6 Al at 2.59–2.76 Å, 4 Sc at 2.91 Å, 2 Os at 3.15 Å
Volume 65.9 Å³ per formula unit, formation energy -142 kJ/mol

### Gd3Sc2S7
Space group C2/m (No. 12), 24 atoms in the conventional cell
Cell: a = 12.373 Å, b = 3.752 Å, c = 11.348 Å, β = 105.44 °
Gd ×4; neighbours 8 S at 2.73–3.58 Å
Gd ×2; neighbours 6 S at 2.68–2.71 Å
Sc ×4; neighbours 6 S at 2.51–2.65 Å
S ×4; neighbours 3 Sc at 2.59–2.65 Å, 2 Gd at 2.90 Å
S ×4; neighbours 5 Gd at 2.71–3.04 Å
S ×4; neighbours 1 Sc at 2.51 Å, 3 Gd at 2.68–2.73 Å
S ×2; neighbours 4 Sc at 2.58 Å, 2 Gd at 3.58 Å
Volume 253.9 Å³ per formula unit, formation energy -2684 kJ/mol

### AlH3
Space group Pnnm (No. 58), 24 atoms in the conventional cell
Cell: a = 5.341 Å, b = 7.284 Å, c = 5.702 Å
Al ×4; neighbours 6 H at 1.66–1.75 Å
Al ×2; neighbours 6 H at 1.70–1.73 Å
H ×8; neighbours 2 Al at 1.70 Å
H ×4; neighbours 2 Al at 1.71–1.75 Å
H ×4; neighbours 2 Al at 1.68–1.73 Å
H ×2; neighbours 2 Al at 1.66 Å
Volume 37.0 Å³ per formula unit, formation energy -17 kJ/mol

### Ba2MgMn2P4O14
Space group P1 (No. 1), 23 atoms in the conventional cell
Cell: a = 5.469 Å, b = 7.290 Å, c = 8.251 Å, α = 103.18 °, β = 95.25 °, γ = 90.11 °
Ba ×1; neighbours 10 O at 2.74–3.56 Å
Ba ×1; neighbours 10 O at 2.67–3.54 Å
Mg ×1; neighbours 4 O at 2.01–2.20 Å
Mn ×1; neighbours 5 O at 2.06–2.31 Å
Mn ×1; neighbours 3 O at 2.04–2.23 Å
P ×1; neighbours 4 O at 1.50–1.64 Å
P ×1; neighbours 4 O at 1.51–1.63 Å
P ×1; neighbours 4 O at 1.51–1.62 Å
P ×1; neighbours 4 O at 1.50–1.61 Å
O ×1; neighbours 1 P at 1.52 Å, 1 Mg at 2.02 Å, 2 Ba at 2.78–3.01 Å
O ×1; neighbours 1 P at 1.51 Å, 1 Mn at 2.27 Å, 1 Ba at 2.79 Å
O ×1; neighbours 1 P at 1.51 Å, 1 Mg at 2.20 Å, 1 Ba at 2.86 Å
O ×1; neighbours 1 P at 1.52 Å, 1 Mg at 2.01 Å, 2 Ba at 2.77–2.94 Å
O ×1; neighbours 1 P at 1.50 Å, 1 Mn at 2.06 Å, 2 Ba at 3.28–3.54 Å
O ×1; neighbours 1 P at 1.54 Å, 2 Mn at 2.23–2.31 Å, 1 Ba at 2.82 Å
O ×1; neighbours 2 P at 1.62–1.64 Å, 1 Mg at 2.08 Å
O ×1; neighbours 2 P at 1.61–1.63 Å
O ×1; neighbours 1 P at 1.52 Å, 1 Mn at 2.13 Å, 2 Ba at 2.83–3.44 Å
O ×1; neighbours 1 P at 1.52 Å, 1 Mn at 2.22 Å, 2 Ba at 2.67–3.56 Å
O ×1; neighbours 1 P at 1.52 Å, 1 Mn at 2.04 Å, 1 Ba at 2.73 Å
O ×1; neighbours 1 P at 1.52 Å, 1 Mn at 2.14 Å, 1 Ba at 2.77 Å
O ×1; neighbours 1 P at 1.51 Å, 3 Ba at 2.84–2.95 Å
O ×1; neighbours 1 P at 1.50 Å, 2 Ba at 2.74–2.91 Å
Volume 318.8 Å³ per formula unit, formation energy -5856 kJ/mol

### TiPtPb
Space group F-43m (No. 216), 12 atoms in the conventional cell
Cell: a = 6.274 Å
Ti ×4; neighbours 4 Pb at 2.72 Å, 4 Pt at 2.72 Å
Pt ×4; neighbours 4 Ti at 2.72 Å, 6 Pb at 3.14 Å
Pb ×4; neighbours 4 Ti at 2.72 Å, 6 Pt at 3.14 Å
Volume 61.7 Å³ per formula unit, formation energy -17 kJ/mol
Same arrangement of atoms: VRhSi, LiMgSb, HfRuSb, VRuTe

### Li2NbS3
Space group C2/c (No. 15), 48 atoms in the conventional cell
Cell: a = 6.184 Å, b = 10.548 Å, c = 12.279 Å, β = 100.90 °
Li ×8; neighbours 6 S at 2.52–2.64 Å
Li ×4; neighbours 6 S at 2.53–2.65 Å
Li ×4; neighbours 6 S at 2.56–2.59 Å
Nb ×4; neighbours 6 S at 2.40–2.65 Å
Nb ×4; neighbours 6 S at 2.40–2.64 Å
S ×8; neighbours 2 Nb at 2.44–2.65 Å, 4 Li at 2.52–2.64 Å
S ×8; neighbours 2 Nb at 2.40 Å, 4 Li at 2.53–2.63 Å
S ×8; neighbours 2 Nb at 2.44–2.64 Å, 4 Li at 2.54–2.65 Å
Volume 98.3 Å³ per formula unit, formation energy -776 kJ/mol

### MnHP2O8
Space group P1 (No. 1), 24 atoms in the conventional cell
Cell: a = 4.500 Å, b = 8.622 Å, c = 9.530 Å, α = 80.38 °, β = 89.37 °, γ = 89.16 °
Mn ×1; neighbours 4 O at 1.59–1.97 Å
Mn ×1; neighbours 4 O at 1.58–1.93 Å
P ×1; neighbours 4 O at 1.47–1.58 Å
P ×1; neighbours 4 O at 1.47–1.60 Å
P ×1; neighbours 4 O at 1.47–1.62 Å
P ×1; neighbours 4 O at 1.48–1.57 Å
H ×1; neighbours 1 O at 1.02 Å
H ×1; neighbours 1 O at 1.03 Å
O ×1; neighbours 1 Mn at 1.59 Å
O ×1; neighbours 1 Mn at 1.60 Å
O ×1; neighbours 1 Mn at 1.58 Å
O ×1; neighbours 1 Mn at 1.61 Å
O ×1; neighbours 1 H at 1.03 Å, 1 P at 1.51 Å
O ×1; neighbours 1 P at 1.47 Å
O ×1; neighbours 1 P at 1.47 Å
O ×1; neighbours 1 H at 1.02 Å, 1 P at 1.52 Å
O ×1; neighbours 2 P at 1.57–1.62 Å
O ×1; neighbours 2 P at 1.57–1.60 Å
O ×1; neighbours 2 P at 1.58–1.60 Å
O ×1; neighbours 2 P at 1.56–1.60 Å
O ×1; neighbours 1 P at 1.48 Å, 1 Mn at 1.97 Å
O ×1; neighbours 1 P at 1.49 Å, 1 Mn at 1.95 Å
O ×1; neighbours 1 P at 1.49 Å, 1 Mn at 1.92 Å
O ×1; neighbours 1 P at 1.47 Å, 1 Mn at 1.93 Å
Volume 182.2 Å³ per formula unit, formation energy -2092 kJ/mol

### Sr6MgTe8O22
Space group P1 (No. 1), 37 atoms in the conventional cell
Cell: a = 7.429 Å, b = 9.531 Å, c = 9.729 Å, α = 103.52 °, β = 99.67 °, γ = 106.76 °
Sr ×1; neighbours 9 O at 2.49–3.02 Å
Sr ×1; neighbours 8 O at 2.47–3.20 Å
Sr ×1; neighbours 7 O at 2.39–2.88 Å
Sr ×1; neighbours 7 O at 2.44–2.80 Å
Sr ×1; neighbours 8 O at 2.47–2.95 Å
Sr ×1; neighbours 7 O at 2.50–2.75 Å
Mg ×1; neighbours 4 O at 1.96–2.06 Å
Te ×1; neighbours 3 O at 1.85–1.87 Å
Te ×1; neighbours 3 O at 1.92–2.40 Å
Te ×1; neighbours 4 O at 1.83–2.25 Å
Te ×1; neighbours 3 O at 1.86–1.91 Å
Te ×1; neighbours 3 O at 1.86–1.91 Å
Te ×1; neighbours 3 O at 1.85–1.88 Å
Te ×1; neighbours 3 O at 1.85 Å
Te ×1; neighbours 3 O at 1.84–1.96 Å
O ×1; neighbours 2 Te at 1.99–2.25 Å, 2 Sr at 2.75–2.95 Å
O ×1; neighbours 1 Te at 1.85 Å, 2 Sr at 2.47–2.50 Å
O ×1; neighbours 1 Te at 1.86 Å, 2 Sr at 2.53–2.58 Å
O ×1; neighbours 1 Te at 1.88 Å, 1 Mg at 2.06 Å, 2 Sr at 2.64–2.67 Å
O ×1; neighbours 1 Te at 1.86 Å, 2 Sr at 2.49–2.53 Å
O ×1; neighbours 2 Te at 1.91–2.40 Å, 2 Sr at 2.49–2.80 Å
O ×1; neighbours 2 Te at 1.96–2.02 Å, 1 Sr at 3.20 Å
O ×1; neighbours 1 Te at 1.85 Å, 1 Sr at 2.75 Å
O ×1; neighbours 1 Te at 1.86 Å, 3 Sr at 2.51–2.79 Å
O ×1; neighbours 1 Te at 1.84 Å, 3 Sr at 2.64–2.70 Å
O ×1; neighbours 1 Te at 1.83 Å, 2 Sr at 2.39–2.48 Å
O ×1; neighbours 1 Te at 1.86 Å, 2 Sr at 2.64–2.73 Å
O ×1; neighbours 1 Te at 1.85 Å, 2 Sr at 2.54–2.62 Å
O ×1; neighbours 1 Te at 1.90 Å, 1 Mg at 1.96 Å, 2 Sr at 2.58–2.66 Å
O ×1; neighbours 1 Te at 1.86 Å, 3 Sr at 2.46–2.63 Å
O ×1; neighbours 1 Te at 1.86 Å, 3 Sr at 2.53–2.79 Å
O ×1; neighbours 1 Te at 1.88 Å, 3 Sr at 2.57–2.66 Å
O ×1; neighbours 1 Te at 1.93 Å, 3 Sr at 2.47–3.02 Å
O ×1; neighbours 1 Te at 1.87 Å, 3 Sr at 2.88 Å
O ×1; neighbours 1 Te at 1.92 Å, 3 Sr at 2.44–2.61 Å
O ×1; neighbours 1 Te at 1.91 Å, 1 Mg at 2.00 Å
O ×1; neighbours 1 Te at 1.88 Å, 1 Mg at 2.03 Å
Volume 620.4 Å³ per formula unit, formation energy -7143 kJ/mol

# Crystal structure (±3 kJ/mol per atom)

MgFe2Si2SbO9
Space group P1 (No. 1), 15 atoms in the conventional cell
Cell: a = 5.193 Å, b = 5.208 Å, c = 7.919 Å, α = 95.48 °, β = 96.29 °, γ = 119.12 °
Mg ×1; neighbours 6 O at 1.95–2.26 Å
Fe ×1; neighbours 6 O at 1.89–2.16 Å
Fe ×1; neighbours 6 O at 1.98–2.22 Å
Si ×1; neighbours 4 O at 1.61–1.63 Å
Si ×1; neighbours 4 O at 1.61–1.63 Å
Sb ×1; neighbours 3 O at 1.97–2.01 Å
O ×1; neighbours 1 Sb at 1.99 Å, 2 Fe at 2.08–2.15 Å, 1 Mg at 2.13 Å
O ×1; neighbours 1 Sb at 2.01 Å, 2 Fe at 2.04–2.08 Å, 1 Mg at 2.18 Å
O ×1; neighbours 1 Sb at 1.97 Å, 2 Fe at 1.99–2.16 Å, 1 Mg at 2.26 Å
O ×1; neighbours 1 Si at 1.61 Å, 1 Mg at 2.00 Å, 2 Fe at 2.16–2.20 Å
O ×1; neighbours 1 Si at 1.61 Å, 1 Mg at 1.99 Å, 2 Fe at 2.15–2.22 Å
O ×1; neighbours 2 Fe at 1.89–1.98 Å, 1 Mg at 1.95 Å
O ×1; neighbours 2 Si at 1.62 Å
O ×1; neighbours 2 Si at 1.62 Å
O ×1; neighbours 2 Si at 1.62 Å
Volume 183.2 Å³ per formula unit, formation energy −3426 kJ/mol